# Crystal structure (computed, ±0.03 eV per atom)

Ba2MgCu3GdO7
Space group Pm (No. 6), 14 atoms in the conventional cell
Cell: a = 3.871 Å, b = 3.858 Å, c = 12.615 Å, β = 94.46 °
Ba ×1 at 0.4089 0.5000 0.2095; neighbours 9 O at 2.76–2.95 Å
Ba ×1 at 0.5607 0.5000 0.7825; neighbours 9 O at 2.75–3.19 Å
Gd ×1 at 0.4797 0.5000 0.4942; neighbours 8 O at 2.37–2.47 Å
Mg ×1 at 0.7589 0.0000 0.0192; neighbours 4 O at 1.98–2.13 Å
Cu ×1 at 0.0125 0.0000 0.6221; neighbours 4 O at 1.93 Å
Cu ×1 at 0.9460 0.0000 0.3588; neighbours 5 O at 1.96–2.34 Å
Cu ×1 at 0.1321 0.5000 0.9642; neighbours 4 O at 1.92–2.29 Å
O ×1 at 0.9981 0.0000 0.8729; neighbours 1 Mg at 2.13 Å, 2 Cu at 2.29 Å, 4 Ba at 2.75–3.19 Å
O ×1 at 0.9034 0.0000 0.1731; neighbours 1 Mg at 1.98 Å, 1 Cu at 2.34 Å, 4 Ba at 2.76–2.78 Å
O ×1 at 0.5106 0.0000 0.6151; neighbours 2 Cu at 1.94 Å, 2 Gd at 2.46 Å, 2 Ba at 2.86 Å
O ×1 at 0.4525 0.0000 0.3843; neighbours 2 Cu at 1.96 Å, 2 Gd at 2.37 Å, 2 Ba at 2.93 Å
O ×1 at 0.0113 0.5000 0.6163; neighbours 2 Cu at 1.93 Å, 2 Gd at 2.47 Å, 2 Ba at 2.83–2.87 Å
O ×1 at 0.9521 0.5000 0.3858; neighbours 2 Cu at 1.96 Å, 2 Gd at 2.37 Å, 2 Ba at 2.94 Å
O ×1 at 0.6232 0.5000 0.0018; neighbours 2 Cu at 1.92–2.06 Å, 2 Mg at 2.01 Å, 2 Ba at 2.76–2.81 Å
Volume 187.8 Å³ per formula unit, formation energy -30.47 eV per formula unit


# Crystal structure (±0.05 eV per atom)

MnNiP
Space group Pnma (No. 62), 12 atoms in the conventional cell
Cell: a = 5.937 Å, b = 3.494 Å, c = 6.791 Å
Mn ×4 at 0.0306 0.7500 0.6661; neighbours 5 P at 2.43–2.55 Å, 6 Ni at 2.71–2.80 Å, 6 Mn at 2.88–3.49 Å
Ni ×4 at 0.1402 0.7500 0.0646; neighbours 4 P at 2.21–2.28 Å, 2 Ni at 2.57 Å, 6 Mn at 2.71–2.80 Å
P ×4 at 0.7627 0.7500 0.1279; neighbours 4 Ni at 2.21–2.28 Å, 5 Mn at 2.43–2.55 Å
Volume 35.2 Å³ per formula unit, formation energy -1.80 eV per formula unit